Relaxed crystal structure (calculated, ±0.03 eV/atom)

### SiN4O3F6
Space group P1 (No. 1), 28 atoms in the conventional cell
Cell: a = 6.452 Å, b = 6.496 Å, c = 13.106 Å, α = 88.96 °, β = 87.91 °, γ = 70.22 °
Si ×1 at 0.0930 0.9060 0.5030; neighbours 4 F at 1.55 Å
Si ×1 at 0.1527 0.8490 0.0007; neighbours 4 F at 1.55 Å
N ×1 at 0.6778 0.6224 0.5743; neighbours 1 F at 1.32 Å
N ×1 at 0.3437 0.3383 0.4173; neighbours 1 F at 1.32 Å
N ×1 at 0.4373 0.2582 0.0617; neighbours 1 F at 1.32 Å
N ×1 at 0.7455 0.5600 0.9406; neighbours 1 F at 1.32 Å
N ×1 at 0.8698 0.9305 0.7707
N ×1 at 0.0597 0.1292 0.2390
N ×1 at 0.7198 0.7044 0.2570; neighbours 3 O at 1.23 Å
N ×1 at 0.3034 0.2774 0.7407; neighbours 3 O at 1.23 Å
O ×1 at 0.3700 0.0765 0.7337; neighbours 1 N at 1.23 Å
O ×1 at 0.1048 0.3789 0.7533; neighbours 1 N at 1.23 Å
O ×1 at 0.4345 0.3784 0.7352; neighbours 1 N at 1.23 Å
O ×1 at 0.6176 0.9025 0.2512; neighbours 1 N at 1.23 Å
O ×1 at 0.9220 0.6360 0.2596; neighbours 1 N at 1.23 Å
O ×1 at 0.6159 0.5758 0.2602; neighbours 1 N at 1.23 Å
F ×1 at 0.7585 0.5357 0.4849; neighbours 1 N at 1.32 Å
F ×1 at 0.2980 0.8677 0.4305; neighbours 1 Si at 1.55 Å
F ×1 at 0.8861 0.9339 0.4400; neighbours 1 Si at 1.55 Å
F ×1 at 0.1326 0.7062 0.5758; neighbours 1 Si at 1.55 Å
F ×1 at 0.4492 0.2560 0.5010; neighbours 1 N at 1.32 Å
F ×1 at 0.0544 0.1167 0.5659; neighbours 1 Si at 1.55 Å
F ×1 at 0.2047 0.6537 0.9262; neighbours 1 Si at 1.55 Å
F ×1 at 0.5266 0.1899 0.9709; neighbours 1 N at 1.32 Å
F ×1 at 0.1334 0.0621 0.9402; neighbours 1 Si at 1.55 Å
F ×1 at 0.8164 0.4740 0.0301; neighbours 1 N at 1.32 Å
F ×1 at 0.3415 0.8023 0.0771; neighbours 1 Si at 1.55 Å
F ×1 at 0.9311 0.8783 0.0592; neighbours 1 Si at 1.55 Å
Volume 258.2 Å³ per formula unit, formation energy -0.489 eV/atom


Relaxed crystal structures (±0.9 kcal/mol per atom)

Th2N7OF15
Space group P2_13 (No. 198), 100 atoms in the conventional cell
Cell: a = 12.439 Å
Th ×4; neighbours 6 F at 2.14–2.37 Å
Th ×4; neighbours 6 F at 2.13–2.36 Å
N ×4
N ×12; neighbours 1 F at 1.31 Å
N ×12; neighbours 1 F at 1.29 Å, 1 O at 1.55 Å
O ×4; neighbours 3 N at 1.55 Å
F ×12; neighbours 1 N at 1.29 Å
F ×12; neighbours 2 Th at 2.36 Å
F ×12; neighbours 1 N at 1.31 Å
F ×12; neighbours 1 Th at 2.13 Å
F ×12; neighbours 1 Th at 2.14 Å
Volume 481.1 Å³ per formula unit, formation energy -529 kcal/mol

WN2O2F8
Space group P1 (No. 1), 52 atoms in the conventional cell
Cell: a = 5.280 Å, b = 9.743 Å, c = 13.541 Å, α = 89.70 °, β = 89.32 °, γ = 89.80 °
W ×1; neighbours 7 F at 1.86–1.94 Å
W ×1; neighbours 7 F at 1.87–1.93 Å
W ×1; neighbours 7 F at 1.86–1.94 Å
W ×1; neighbours 7 F at 1.86–1.94 Å
N ×1; neighbours 1 O at 1.09 Å
N ×1; neighbours 1 O at 1.07 Å
N ×1; neighbours 1 O at 1.09 Å
N ×1; neighbours 1 O at 1.09 Å
N ×1; neighbours 1 O at 1.09 Å
N ×1; neighbours 1 O at 1.07 Å
N ×1; neighbours 1 O at 1.07 Å
N ×1; neighbours 1 O at 1.07 Å
O ×1; neighbours 1 N at 1.09 Å
O ×1; neighbours 1 N at 1.09 Å
O ×1; neighbours 1 N at 1.07 Å
O ×1; neighbours 1 N at 1.09 Å
O ×1; neighbours 1 N at 1.09 Å
O ×1; neighbours 1 N at 1.07 Å
O ×1; neighbours 1 N at 1.07 Å
O ×1; neighbours 1 N at 1.07 Å
F ×1; neighbours 1 W at 1.89 Å
F ×1; neighbours 1 W at 1.87 Å
F ×1; neighbours 1 W at 1.87 Å
F ×1; neighbours 1 W at 1.88 Å
F ×1; neighbours 1 W at 1.88 Å
F ×1; neighbours 1 W at 1.87 Å
F ×1; neighbours 1 W at 1.89 Å
F ×1; neighbours 1 W at 1.94 Å
F ×1; neighbours 1 W at 1.86 Å
F ×1; neighbours 1 W at 1.94 Å
F ×1; neighbours 1 W at 1.87 Å
F ×1; neighbours 1 W at 1.94 Å
F ×1
F ×1; neighbours 1 W at 1.86 Å
F ×1
F ×1; neighbours 1 W at 1.86 Å
F ×1; neighbours 1 W at 1.87 Å
F ×1; neighbours 1 W at 1.93 Å
F ×1; neighbours 1 W at 1.88 Å
F ×1
F ×1; neighbours 1 W at 1.88 Å
F ×1; neighbours 1 W at 1.88 Å
F ×1; neighbours 1 W at 1.87 Å
F ×1; neighbours 1 W at 1.88 Å
F ×1; neighbours 1 W at 1.87 Å
F ×1; neighbours 1 W at 1.89 Å
F ×1; neighbours 1 W at 1.88 Å
F ×1; neighbours 1 W at 1.88 Å
F ×1
F ×1; neighbours 1 W at 1.88 Å
F ×1; neighbours 1 W at 1.87 Å
F ×1; neighbours 1 W at 1.88 Å
Volume 174.1 Å³ per formula unit, formation energy -499 kcal/mol

WN2O2F8
Space group Pnma (No. 62), 52 atoms in the conventional cell
Cell: a = 8.889 Å, b = 5.695 Å, c = 12.359 Å
W ×4; neighbours 8 F at 1.90–1.96 Å
N ×4; neighbours 1 O at 1.06 Å
N ×4; neighbours 1 O at 1.06 Å
O ×4; neighbours 1 N at 1.06 Å
O ×4; neighbours 1 N at 1.06 Å
F ×4; neighbours 1 W at 1.94 Å
F ×4; neighbours 1 W at 1.92 Å
F ×8; neighbours 1 W at 1.90 Å
F ×8; neighbours 1 W at 1.95 Å
F ×8; neighbours 1 W at 1.96 Å
Volume 156.4 Å³ per formula unit, formation energy -508 kcal/mol

WN2O2F4
Space group P2_1 (No. 4), 18 atoms in the conventional cell
Cell: a = 4.938 Å, b = 7.809 Å, c = 7.106 Å, β = 92.01 °
W ×2; neighbours 4 F at 1.83–1.87 Å, 2 O at 1.86 Å, 1 N at 2.63 Å
N ×2; neighbours 1 N at 1.10 Å
N ×2; neighbours 1 N at 1.10 Å, 1 W at 2.63 Å
O ×2; neighbours 1 O at 1.49 Å, 1 W at 1.86 Å
O ×2; neighbours 1 O at 1.49 Å, 1 W at 1.86 Å
F ×2; neighbours 1 W at 1.87 Å
F ×2; neighbours 1 W at 1.87 Å
F ×2; neighbours 1 W at 1.83 Å
F ×2; neighbours 1 W at 1.83 Å
Volume 136.9 Å³ per formula unit, formation energy -328 kcal/mol

XeN2O2F8
Space group Pnma (No. 62), 52 atoms in the conventional cell
Cell: a = 8.779 Å, b = 5.860 Å, c = 12.743 Å
Xe ×4; neighbours 8 F at 1.93–2.19 Å
N ×4; neighbours 1 O at 1.07 Å
N ×4; neighbours 1 O at 1.07 Å
O ×4; neighbours 1 N at 1.07 Å
O ×4; neighbours 1 N at 1.07 Å
F ×8; neighbours 1 Xe at 1.94 Å
F ×8; neighbours 1 Xe at 2.19 Å
F ×8; neighbours 1 Xe at 2.04 Å
F ×4; neighbours 1 Xe at 1.93 Å
F ×4; neighbours 1 Xe at 2.00 Å
Volume 163.9 Å³ per formula unit, formation energy -154 kcal/mol

XeNO3F
Space group P2_1/c (No. 14), 24 atoms in the conventional cell
Cell: a = 4.632 Å, b = 8.736 Å, c = 9.366 Å, β = 90.70 °
Xe ×4; neighbours 1 F at 2.00 Å, 1 O at 2.14 Å
N ×4; neighbours 3 O at 1.21–1.36 Å
O ×4; neighbours 1 N at 1.21 Å
O ×4; neighbours 1 N at 1.22 Å
O ×4; neighbours 1 N at 1.36 Å, 1 Xe at 2.14 Å
F ×4; neighbours 1 Xe at 2.00 Å
Volume 94.7 Å³ per formula unit, formation energy -11 kcal/mol

XeNO2F5
Space group P2_1/c (No. 14), 36 atoms in the conventional cell
Cell: a = 6.653 Å, b = 5.484 Å, c = 14.319 Å, β = 105.05 °
Xe ×4; neighbours 1 O at 1.71 Å, 5 F at 1.96–2.03 Å
N ×4; neighbours 1 O at 1.06 Å
O ×4; neighbours 1 Xe at 1.71 Å
O ×4; neighbours 1 N at 1.06 Å
F ×4; neighbours 1 Xe at 2.03 Å
F ×4; neighbours 1 Xe at 1.98 Å
F ×4; neighbours 1 Xe at 1.96 Å
F ×4; neighbours 1 Xe at 2.00 Å
F ×4; neighbours 1 Xe at 2.01 Å
Volume 126.1 Å³ per formula unit, formation energy -71 kcal/mol

ZrN3O3F7
Space group P-1 (No. 2), 28 atoms in the conventional cell
Cell: a = 6.712 Å, b = 7.047 Å, c = 8.075 Å, α = 103.81 °, β = 90.30 °, γ = 104.90 °
Zr ×2; neighbours 8 F at 2.04–2.21 Å
N ×2; neighbours 1 O at 1.07 Å
N ×2; neighbours 1 O at 1.07 Å
N ×2; neighbours 1 O at 1.07 Å
O ×2; neighbours 1 N at 1.07 Å
O ×2; neighbours 1 N at 1.07 Å
O ×2; neighbours 1 N at 1.07 Å
F ×2; neighbours 2 Zr at 2.15–2.20 Å
F ×2; neighbours 1 Zr at 2.07 Å
F ×2; neighbours 1 Zr at 2.13 Å
F ×2; neighbours 1 Zr at 2.04 Å
F ×2; neighbours 1 Zr at 2.08 Å
F ×2; neighbours 1 Zr at 2.21 Å
F ×2; neighbours 1 Zr at 2.05 Å
Volume 178.8 Å³ per formula unit, formation energy -557 kcal/mol